## KF polymorphs (computed, ±1.3 kJ/mol)

1) Fm-3m, 37.0 Å³ per formula unit, energy above the lowest 0.0 kJ/mol; a = 5.290 Å
   K (0.000, 0.500, 0.000): 6 F at 2.64 Å
   F (0.000, 0.000, 0.000): 6 K at 2.64 Å

2) Pm-3m, 31.5 Å³ per formula unit, energy above the lowest 12.5 kJ/mol; a = 3.159 Å
   K (0.500, 0.500, 0.500): 8 F at 2.74 Å
   F (0.000, 0.000, 0.000): 8 K at 2.74 Å


## KF3 polymorphs (±0.6 kcal/mol)

1) P2_12_12_1, 61.7 Å³ per formula unit, relative energy 8.8 kcal/mol; a = 6.873 Å, b = 7.092 Å, c = 10.129 Å
   K: 11 to 12 F at 2.62–3.25 Å
   F: 3 to 4 K at 2.62–3.25 Å
2) P2_1, 62.4 Å³ per formula unit, relative energy 0.0 kcal/mol; a = 7.031 Å, b = 7.895 Å, c = 8.986 Å, β = 90.2 °
   K: 9 to 11 F at 2.60–3.05 Å
   F: 3 to 4 K at 2.60–3.05 Å


## KFeHBP2O9 polymorphs (±7 meV/atom)

1) P-1, 167.8 Å³ per formula unit, relative energy 0 meV/atom; a = 5.135 Å, b = 8.015 Å, c = 8.297 Å, α = 87.4 °, β = 80.2 °, γ = 86.6 °
   K: 10 O at 2.75–3.01 Å
   Fe: 6 O at 1.96–2.06 Å
   B: 4 O at 1.45–1.48 Å
   P: 4 O at 1.51–1.56 Å
   H: 1 O at 0.96 Å
   O: 0 to 1 P at 1.51–1.56 Å, 0 to 1 Fe at 1.96–2.06 Å, 0 to 2 K at 2.75–3.01 Å, 0 to 1 B at 1.45–1.48 Å, 0 to 1 H at 0.96 Å
2) P2_1/c, 176.6 Å³ per formula unit, relative energy 7 meV/atom; a = 9.365 Å, b = 8.036 Å, c = 9.562 Å, β = 101.0 °
   K: 11 O at 2.73–3.53 Å
   Fe: 6 O at 1.95–2.13 Å
   B: 4 O at 1.45–1.48 Å
   P: 4 O at 1.51–1.57 Å
   H: 1 O at 0.96 Å
   O: 0 to 1 P at 1.51–1.57 Å, 0 to 1 Fe at 1.95–2.13 Å, 0 to 2 K at 2.73–3.53 Å, 0 to 1 B at 1.45–1.48 Å, 0 to 1 H at 0.96 Å


## KFeN polymorphs (±1.9 kJ/mol)

1) R3m, 51.5 Å³ per formula unit, energy above the lowest 43.3 kJ/mol
   K: 4 N at 2.98 Å
   Fe: 3 N at 1.96 Å
   N: 3 Fe at 1.96 Å, 4 K at 2.98 Å

2) P-1, 58.2 Å³ per formula unit, energy above the lowest 0.0 kJ/mol
   K: 3 N at 2.84–3.02 Å
   K: 3 N at 2.83–3.01 Å
   Fe: 3 N at 1.85–1.92 Å, 2 Fe at 2.39–2.41 Å
   Fe: 3 N at 1.85–1.92 Å, 2 Fe at 2.39–2.41 Å
   N: 3 Fe at 1.85–1.92 Å, 3 K at 2.83–3.02 Å
   N: 3 Fe at 1.85–1.92 Å, 3 K at 2.84–3.01 Å


## KFePO4 polymorphs (±1.1 kcal/mol)

a) P2_1/c, 101.0 Å³ per formula unit, relative energy 0.0 kcal/mol; a = 9.540 Å, b = 8.628 Å, c = 10.971 Å, β = 116.5 °
   K: 7 to 8 O at 2.64–3.21 Å
   Fe: 4 to 5 O at 1.95–2.41 Å
   P: 4 O at 1.50–1.57 Å
   O: 1 P at 1.50–1.57 Å, 0 to 2 Fe at 1.95–2.41 Å, 1 to 3 K at 2.64–3.21 Å
b) Pnma, 90.7 Å³ per formula unit, relative energy 10.4 kcal/mol; a = 10.143 Å, b = 6.515 Å, c = 5.490 Å
   K: 8 O at 2.57–3.27 Å
   Fe: 4 O at 1.98–2.08 Å
   P: 4 O at 1.53 Å
   O: 1 P at 1.53 Å, 1 Fe at 1.98–2.08 Å, 2 K at 2.57–3.27 Å


## KGdW2O8 polymorphs (±7 meV/atom)

1) C2/c, 158.5 Å³ per formula unit, relative energy 10 meV/atom; a = 8.344 Å, b = 10.087 Å, c = 7.533 Å, β = 90.7 °
   K (0.500, 0.183, 0.750): 8 O at 2.63–2.91 Å
   Gd (0.500, 0.250, 0.250): 8 O at 2.34–2.42 Å
   W (0.194, 0.000, 0.986): 6 O at 1.77–2.11 Å
   O (0.182, 0.935, 0.251): 2 W at 1.89–2.11 Å, 1 Gd at 2.40 Å, 1 K at 2.90 Å
   O (0.675, 0.125, 0.427): 1 W at 1.79 Å, 1 Gd at 2.34 Å, 1 K at 2.91 Å
   O (0.503, 0.379, 0.980): 2 W at 2.00–2.06 Å, 1 Gd at 2.42 Å, 1 K at 2.63 Å
   O (0.327, 0.869, 0.933): 1 W at 1.77 Å, 1 Gd at 2.34 Å, 1 K at 2.83 Å

2) C2/c, 158.4 Å³ per formula unit, relative energy 0 meV/atom; a = 10.639 Å, b = 10.415 Å, c = 7.547 Å, β = 130.7 °
   K (0.000, 0.298, 0.250): 12 O at 2.79–3.37 Å
   Gd (0.000, 0.271, 0.750): 8 O at 2.29–2.66 Å
   W (0.696, 0.500, 0.237): 6 O at 1.78–2.31 Å
   O (0.874, 0.579, 0.314): 1 W at 1.78 Å, 1 Gd at 2.31 Å, 2 K at 2.92–3.37 Å
   O (0.024, 0.108, 0.973): 2 W at 1.95–2.10 Å, 1 Gd at 2.29 Å, 1 K at 3.01 Å
   O (0.771, 0.342, 0.371): 1 W at 1.83 Å, 2 Gd at 2.36–2.66 Å, 1 K at 3.14 Å
   O (0.690, 0.575, 0.444): 2 W at 1.78–2.31 Å, 2 K at 2.79–2.83 Å